Mixtures of solids and their lowest-energy products at 0 K (computed)

Bi2S3 + Ho2S3: no products of lower energy found

3 MoSe2 + 4 Pu ⟶ 3 Mo + 2 Pu2Se3
Formation energies (kcal/mol): MoSe2 -52.8; Pu 0.0; Mo 0.0; Pu2Se3 -227.4.
ΔE = 3×(0.0) + 2×(-227.4) − 3×(-52.8) − 4×(0.0) ≈ -296 ± 11 kcal/mol

Mn3N2 + NdN: no products of lower energy found

3 ZrF4 + 4 U ⟶ 3 Zr + 4 UF3
Formation energies (kcal/mol): ZrF4 -458.6; U 0.0; Zr 0.0; UF3 -360.0.
ΔE = 3×(0.0) + 4×(-360.0) − 3×(-458.6) − 4×(0.0) ≈ -64 ± 9 kcal/mol

3 GeCl4 + 4 Tb ⟶ 3 Ge + 4 TbCl3   -24.95 ± 0.4 eV
RbBr + Pm: no products of lower energy found
HoBr3 + LaBr3: no products of lower energy found
RhF3 + V ⟶ Rh + VF3   -6.10 ± 0.1 eV
Bi2O3 + W ⟶ 2 Bi + WO3   -2.90 ± 0.12 eV
SrSe + IrSe2: no products of lower energy found
CuF2 + YbF3: no products of lower energy found
CdS + Mg ⟶ Cd + MgS   -1.89 ± 0.1 eV
SbI3 + In ⟶ Sb + InI3   -1.01 ± 0.1 eV
Ho2Te3 + 2 Tb ⟶ Ho + HoTe + 2 TbTe   -1.07 ± 0.3 eV

PbSe + Cs2Se: no products of lower energy found
AlCl3 + BeCl2: no products of lower energy found
TcI4 + TbI3: no products of lower energy found
MoCl6 + Ir ⟶ IrCl3 + MoCl3   -1.55 ± 0.16 eV

2 BCl3 + 4 V → VB2 + 3 VCl2   -714 ± 20 kJ/mol
Dy2O3 + CdO: no products of lower energy found
Ho2S3 + Mg → 2 HoS + MgS   -59 ± 20 kJ/mol
AuCl3 + Ce → Au + CeCl3   -938 ± 10 kJ/mol
IrBr3 + Nd → Ir + NdBr3   -699 ± 10 kJ/mol
2 AgCl + Mg → 2 Ag + MgCl2   -389 ± 10 kJ/mol
CeBr3 + YbBr3: no products of lower energy found
Al2O3 + V: no products of lower energy found
ErF3 + XeF6: no products of lower energy found
3 PbCl4 + 4 Pr → 3 Pb + 4 PrCl3   -3127 ± 40 kJ/mol